Lowest-energy products of mixtures of solids, 0 K (computed, machine-learned potential)

3 PbI2 + 2 Ti = 3 Pb + 2 TiI3   -47 ± 5 kcal/mol
YCl3 + BeCl2: no products of lower energy found
NdBr3 + WBr6: no products of lower energy found
5 Tm2Te3 + 3 Tl2Te3 = 4 TmTe3 + 6 TmTlTe2   -37 ± 30 kcal/mol
Er2S3 + IrS2: no products of lower energy found
21 PdSe2 + 28 In = 6 Pd2In + 11 In2Se3 + 9 PdSe   -794 ± 40 kcal/mol
CaO + Th: no products of lower energy found
Hf3N4 + 2 Pm = Hf3N2 + 2 PmN   -49 ± 17 kcal/mol